# Crystal structures (computed, ±5 kJ/mol per atom)

Ca2Al2FeHSi3O13
Space group P2_1/m (No. 11), 44 atoms in the conventional cell
Cell: a = 8.871 Å, b = 5.625 Å, c = 10.112 Å, β = 115.31 °
Ca ×2; neighbours 9 O at 2.30–3.01 Å
Ca ×2; neighbours 10 O at 2.24–3.00 Å
Al ×2; neighbours 6 O at 1.84–1.96 Å
Al ×2; neighbours 6 O at 1.85–1.92 Å
Fe ×2; neighbours 6 O at 1.89–2.23 Å
Si ×2; neighbours 4 O at 1.57–1.65 Å
Si ×2; neighbours 4 O at 1.59–1.64 Å
Si ×2; neighbours 4 O at 1.62–1.66 Å
H ×2; neighbours 1 O at 0.97 Å
O ×4; neighbours 1 Si at 1.65 Å, 1 Al at 1.93 Å, 1 Fe at 2.23 Å, 1 Ca at 2.44 Å
O ×4; neighbours 1 Si at 1.62 Å, 1 Fe at 2.00 Å, 2 Ca at 2.50–2.78 Å
O ×4; neighbours 1 Si at 1.61 Å, 1 Al at 1.85 Å, 2 Ca at 2.31–2.68 Å
O ×2; neighbours 2 Al at 1.84 Å, 1 Fe at 1.95 Å
O ×2; neighbours 1 Si at 1.66 Å, 2 Al at 1.96 Å, 1 Ca at 2.56 Å
O ×2; neighbours 1 Si at 1.64 Å, 2 Al at 1.92 Å, 1 Ca at 2.89 Å
O ×2; neighbours 1 Si at 1.57 Å, 2 Ca at 2.24–2.30 Å
O ×2; neighbours 1 Si at 1.59 Å, 1 Fe at 1.89 Å, 2 Ca at 3.00 Å
O ×2; neighbours 2 Si at 1.64 Å, 2 Ca at 3.01 Å
O ×2; neighbours 1 H at 0.97 Å, 2 Al at 1.87 Å, 1 Ca at 2.49 Å
Volume 228.1 Å³ per formula unit, formation energy -6525 kJ/mol

---

Mg6ZrGa
Space group Amm2 (No. 38), 16 atoms in the conventional cell
Cell: a = 4.877 Å, b = 6.311 Å, c = 11.060 Å
Mg ×4; neighbours 8 Mg at 3.02–3.22 Å, 2 Ga at 3.11 Å, 2 Zr at 3.12–3.25 Å
Mg ×2; neighbours 10 Mg at 3.02–3.22 Å, 2 Zr at 3.16 Å
Mg ×4; neighbours 8 Mg at 3.02–3.22 Å, 1 Ga at 3.06 Å, 2 Zr at 3.08 Å
Mg ×2; neighbours 10 Mg at 3.02–3.22 Å, 2 Ga at 3.16 Å
Zr ×2; neighbours 2 Ga at 2.90 Å, 10 Mg at 3.08–3.25 Å
Ga ×2; neighbours 2 Zr at 2.90 Å, 8 Mg at 3.06–3.16 Å
Volume 170.2 Å³ per formula unit, formation energy -15 kJ/mol

---

Ba2LaSbO6
Space group C2/m (No. 12), 20 atoms in the conventional cell
Cell: a = 10.491 Å, b = 6.056 Å, c = 6.122 Å, β = 125.24 °
Ba ×4; neighbours 12 O at 2.73–3.40 Å
La ×2; neighbours 6 O at 2.35 Å
Sb ×2; neighbours 6 O at 1.99 Å
O ×4; neighbours 1 Sb at 1.99 Å, 1 La at 2.36 Å, 4 Ba at 2.73–3.40 Å
O ×8; neighbours 1 Sb at 1.99 Å, 1 La at 2.35 Å, 4 Ba at 2.83–3.29 Å
Volume 158.9 Å³ per formula unit, formation energy -2846 kJ/mol